# Crystal structures (calculated, machine-learned potential, ±0.04 eV per atom)

AgNpSeO5
Space group P2_1/c (No. 14), 32 atoms in the conventional cell
Cell: a = 4.289 Å, b = 9.534 Å, c = 11.891 Å, β = 105.49 °
Np ×4 at 0.4924 0.6547 0.7420
Ag ×4 at 0.8870 0.3882 0.5924
Se ×4 at 0.1748 0.0883 0.3904
O ×4 at 0.9808 0.4617 0.2103
O ×4 at 0.5997 0.7471 0.8846
O ×4 at 0.4568 0.5899 0.1369
O ×4 at 0.6193 0.0615 0.9002
O ×4 at 0.0383 0.2350 0.3119
Volume 117.1 Å³ per formula unit, formation energy -14.77 eV per formula unit

AgO
Space group I4_1/a (No. 88), 32 atoms in the conventional cell, origin choice 2
Cell: a = 6.776 Å, c = 9.178 Å
Ag ×8 at 0.5000 0.0000 0.5000
Ag ×8 at 0.0000 0.5000 0.5000
O ×16 at 0.5816 0.0120 0.7898
Volume 26.3 Å³ per formula unit, formation energy -0.12 eV per formula unit


# Crystal structure (±3 kJ/mol per atom)

Ag3O
Space group P-31m (No. 162), 8 atoms in the conventional cell
Cell: a = 5.291 Å, c = 4.920 Å
Ag ×6 at 0.6898 0.6898 0.2225; neighbours 2 O at 2.28 Å
O ×2 at 0.6667 0.3333 0.5000; neighbours 6 Ag at 2.28 Å
Volume 59.6 Å³ per formula unit, formation energy -34 kJ/mol